Relaxed crystal structures (calculated, ±0.7 kcal/mol per atom)

Li4Ni3FeO8
Space group C2/m (No. 12), 32 atoms in the conventional cell
Cell: a = 10.163 Å, b = 5.627 Å, c = 5.702 Å, β = 123.97 °
Li ×4 at 0.2500 0.2500 0.0000; neighbours 6 O at 2.10–2.12 Å
Li ×2 at 0.0000 0.5000 0.5000; neighbours 6 O at 2.08–2.15 Å
Li ×2 at 0.0000 0.0000 0.5000; neighbours 6 O at 2.01–2.18 Å
Fe ×2 at 0.0000 0.0000 0.0000; neighbours 6 O at 1.86–2.14 Å
Ni ×2 at 0.0000 0.5000 0.0000; neighbours 6 O at 2.01–2.05 Å
Ni ×4 at 0.2500 0.2500 0.5000; neighbours 6 O at 1.89–2.12 Å
O ×8 at 0.0008 0.2318 0.7688; neighbours 1 Fe at 1.86 Å, 2 Ni at 2.01–2.12 Å, 3 Li at 2.01–2.15 Å
O ×4 at 0.7536 0.5000 0.2772; neighbours 2 Ni at 1.91 Å, 3 Li at 2.08–2.10 Å, 1 Fe at 2.14 Å
O ×4 at 0.7575 0.5000 0.7288; neighbours 3 Ni at 1.89–2.05 Å, 3 Li at 2.12–2.18 Å
Volume 135.2 Å³ per formula unit, formation energy -603 kcal/mol

Li2CrP8O24
Space group P1 (No. 1), 35 atoms in the conventional cell
Cell: a = 6.942 Å, b = 6.980 Å, c = 9.471 Å, α = 96.02 °, β = 111.35 °, γ = 106.86 °
Li ×1 at 0.7905 0.5105 0.7302; neighbours 6 O at 1.91–2.17 Å
Li ×1 at 0.9702 0.4787 0.4919; neighbours 5 O at 1.91–2.18 Å
Cr ×1 at 0.2129 0.4891 0.2682; neighbours 6 O at 1.84–1.97 Å
P ×1 at 0.2368 0.7853 0.0195; neighbours 4 O at 1.46–1.61 Å
P ×1 at 0.7121 0.7720 0.4725; neighbours 4 O at 1.46–1.60 Å
P ×1 at 0.0177 0.1686 0.6887; neighbours 4 O at 1.47–1.56 Å
P ×1 at 0.5255 0.2158 0.2094; neighbours 4 O at 1.46–1.61 Å
P ×1 at 0.4945 0.8100 0.8338; neighbours 4 O at 1.50–1.56 Å
P ×1 at 0.9663 0.8081 0.2731; neighbours 4 O at 1.45–1.60 Å
P ×1 at 0.2938 0.2042 0.5055; neighbours 4 O at 1.45–1.61 Å
P ×1 at 0.7556 0.2522 0.9974; neighbours 4 O at 1.44–1.59 Å
O ×1 at 0.2089 0.6128 0.1029; neighbours 1 P at 1.51 Å, 1 Cr at 1.86 Å
O ×1 at 0.3506 0.9879 0.1528; neighbours 2 P at 1.57–1.59 Å
O ×1 at 0.0545 0.7866 0.8799; neighbours 1 P at 1.46 Å, 1 Li at 2.14 Å
O ×1 at 0.4649 0.7193 0.4033; neighbours 1 P at 1.51 Å, 1 Cr at 1.89 Å
O ×1 at 0.7298 0.2332 0.3394; neighbours 1 P at 1.46 Å, 1 Li at 1.97 Å
O ×1 at 0.4062 0.3569 0.2295; neighbours 1 P at 1.50 Å, 1 Cr at 1.95 Å
O ×1 at 0.0088 0.3763 0.6919; neighbours 1 P at 1.47 Å, 2 Li at 2.05–2.11 Å
O ×1 at 0.7952 0.9867 0.5943; neighbours 2 P at 1.55–1.60 Å
O ×1 at 0.1022 0.1512 0.8617; neighbours 1 P at 1.56 Å
O ×1 at 0.8078 0.6292 0.5478; neighbours 1 P at 1.46 Å, 2 Li at 1.91–2.02 Å
O ×1 at 0.7960 0.8339 0.3442; neighbours 2 P at 1.58–1.60 Å
O ×1 at 0.4387 0.7759 0.9763; neighbours 2 P at 1.56–1.61 Å
O ×1 at 0.5670 0.2418 0.0552; neighbours 2 P at 1.58–1.61 Å
O ×1 at 0.1797 0.1302 0.6201; neighbours 2 P at 1.56–1.61 Å
O ×1 at 0.2040 0.3674 0.4390; neighbours 1 P at 1.54 Å, 1 Cr at 1.92 Å, 1 Li at 2.18 Å
O ×1 at 0.8808 0.8123 0.1099; neighbours 1 P at 1.45 Å
O ×1 at 0.1840 0.0025 0.3733; neighbours 2 P at 1.56–1.59 Å
O ×1 at 0.0264 0.6231 0.3202; neighbours 1 P at 1.53 Å, 1 Cr at 1.97 Å, 1 Li at 2.10 Å
O ×1 at 0.5697 0.6479 0.7773; neighbours 1 P at 1.50 Å, 1 Li at 2.17 Å
O ×1 at 0.3026 0.7850 0.6834; neighbours 1 P at 1.50 Å
O ×1 at 0.9672 0.2680 0.1346; neighbours 1 P at 1.53 Å, 1 Cr at 1.84 Å
O ×1 at 0.5313 0.2590 0.5816; neighbours 1 P at 1.45 Å, 1 Li at 2.03 Å
O ×1 at 0.6754 0.0277 0.8913; neighbours 2 P at 1.55–1.59 Å
O ×1 at 0.7746 0.4029 0.9049; neighbours 1 P at 1.44 Å, 1 Li at 1.91 Å
Volume 397.4 Å³ per formula unit, formation energy -1767 kcal/mol

LiVO2
Space group I4_1/amd (No. 141), 16 atoms in the conventional cell, origin choice 2
Cell: a = 4.008 Å, c = 8.520 Å
Li ×4 at 0.0000 0.7500 0.1250; neighbours 6 O at 2.01–2.22 Å
V ×4 at 0.5000 0.2500 0.1250; neighbours 6 O at 2.01–2.04 Å
O ×8 at 0.5000 0.7500 0.1141; neighbours 3 V at 2.01–2.04 Å, 3 Li at 2.01–2.22 Å
Volume 34.2 Å³ per formula unit, formation energy -231 kcal/mol
Same arrangement of atoms: Ba2NF, NaYbO2, MgZrN2, ZrUN2

BaZnTe2O7
Space group Ama2 (No. 40), 44 atoms in the conventional cell
Cell: a = 5.530 Å, b = 15.247 Å, c = 7.286 Å
Ba ×4 at 0.7500 0.2110 0.1282; neighbours 12 O at 2.78–3.62 Å
Zn ×4 at 0.7500 0.1151 0.6452; neighbours 5 O at 2.01–2.07 Å
Te ×4 at 0.7500 0.4221 0.3903; neighbours 6 O at 1.87–1.99 Å
Te ×4 at 0.7500 0.4263 0.8718; neighbours 4 O at 1.84–2.29 Å
O ×4 at 0.7500 0.3651 0.6301; neighbours 2 Te at 1.95–1.99 Å, 2 Ba at 3.00 Å
O ×8 at 0.0060 0.3555 0.9379; neighbours 1 Te at 1.84 Å, 1 Zn at 2.07 Å, 2 Ba at 2.82–2.96 Å
O ×4 at 0.7500 0.4835 0.1627; neighbours 2 Te at 1.90–2.29 Å, 1 Zn at 2.01 Å
O ×8 at 0.9933 0.3436 0.3208; neighbours 1 Te at 1.87 Å, 1 Zn at 2.01 Å, 2 Ba at 2.78–2.81 Å
O ×4 at 0.0000 0.5000 0.5011; neighbours 2 Te at 1.99 Å, 2 Ba at 3.62 Å
Volume 153.6 Å³ per formula unit, formation energy -458 kcal/mol